Crystal structures (calculated, from a machine-learned potential, ±0.7 kcal/mol per atom)

Na8Y3TaSi5SO24
Space group P1 (No. 1), 126 atoms in the conventional cell
Cell: a = 9.187 Å, b = 9.201 Å, c = 21.906 Å, α = 89.82 °, β = 89.40 °, γ = 60.24 °
Na: neighbours 5 to 9 O at 2.17–3.03 Å
Y: neighbours 6 to 7 O at 2.09–2.82 Å
Ta: neighbours 6 O at 1.87–2.27 Å
Si: neighbours 4 O at 1.59–1.71 Å
S: neighbours 4 O at 1.46–1.49 Å
O: neighbours 0 to 1 Si at 1.59–1.71 Å, 0 to 2 Y at 2.09–2.82 Å, 1 to 4 Na at 2.17–3.03 Å, 0 to 1 S at 1.46–1.49 Å, 0 to 1 Ta at 1.87–2.27 Å
Volume 535.8 Å³ per formula unit, formation energy -2825 kcal/mol

---

Na4YTa3Si5SO24
Space group P1 (No. 1), 114 atoms in the conventional cell
Cell: a = 8.908 Å, b = 8.925 Å, c = 22.357 Å, α = 90.03 °, β = 90.09 °, γ = 119.75 °
Na: neighbours 5 to 8 O at 2.23–3.03 Å
Y: neighbours 6 O at 2.11–2.36 Å
Ta: neighbours 6 O at 1.85–2.28 Å
Si: neighbours 4 O at 1.57–1.70 Å
S: neighbours 4 O at 1.44–1.51 Å
O: neighbours 0 to 1 S at 1.44–1.51 Å, 0 to 1 Y at 2.11–2.36 Å, 0 to 1 Si at 1.57–1.70 Å, 0 to 3 Na at 2.23–3.03 Å, 0 to 1 Ta at 1.85–2.28 Å
Volume 514.4 Å³ per formula unit, formation energy -2531 kcal/mol

---

Na14Y4Ta4Si11SO48
Space group P1 (No. 1), 246 atoms in the conventional cell
Cell: a = 9.133 Å, b = 15.801 Å, c = 22.172 Å, α = 90.17 °, β = 90.14 °, γ = 90.09 °
Na: neighbours 5 to 8 O at 2.18–3.05 Å
Y: neighbours 6 to 7 O at 2.12–2.59 Å
Ta: neighbours 6 O at 1.83–2.25 Å
Si: neighbours 4 O at 1.58–1.69 Å
S: neighbours 4 O at 1.46–1.49 Å
O: neighbours 0 to 1 S at 1.46–1.49 Å, 0 to 2 Y at 2.12–2.59 Å, 0 to 3 Na at 2.18–3.05 Å, 0 to 1 Si at 1.58–1.69 Å, 0 to 1 Ta at 1.83–2.25 Å
Volume 1066.5 Å³ per formula unit, formation energy -5598 kcal/mol

---

Na2Y2Ta6Si7S5O48
Space group P1 (No. 1), 210 atoms in the conventional cell
Cell: a = 8.785 Å, b = 15.155 Å, c = 22.900 Å, α = 90.16 °, β = 90.07 °, γ = 90.11 °
Na: neighbours 5 to 6 O at 2.27–3.04 Å
Y: neighbours 6 O at 2.06–2.45 Å
Ta: neighbours 6 O at 1.83–2.23 Å
Si: neighbours 4 O at 1.56–1.69 Å
S: neighbours 4 O at 1.44–1.51 Å
O: neighbours 0 to 1 Si at 1.56–1.69 Å, 0 to 1 Y at 2.06–2.45 Å, 0 to 1 Na at 2.27–3.04 Å, 0 to 1 Ta at 1.83–2.23 Å, 0 to 1 S at 1.44–1.51 Å
Volume 1016.3 Å³ per formula unit, formation energy -4324 kcal/mol